# Crystal structures (computed, ±6 kJ/mol per atom)

### ThAs
Space group Pm-3m (No. 221), 2 atoms in the conventional cell
Cell: a = 3.618 Å
Th ×1 at 0.0000 0.0000 0.0000; neighbours 8 As at 3.13 Å, 18 Th at 3.62–5.12 Å
As ×1 at 0.5000 0.5000 0.5000; neighbours 8 Th at 3.13 Å
Volume 47.4 Å³ per formula unit, formation energy −251 kJ/mol

### Na2Zn3HfS6O24
Space group P3 (No. 143), 108 atoms in the conventional cell
Cell: a = 8.599 Å, c = 22.016 Å
Na ×1 at 0.3333 0.6667 0.5071; neighbours 6 O at 2.37–2.63 Å
Na ×1 at 0.3333 0.6667 0.0068; neighbours 6 O at 2.34–2.54 Å
Na ×1 at 0.0000 0.0000 0.8296; neighbours 6 O at 2.33–2.49 Å
Na ×1 at 0.0000 0.0000 0.3389; neighbours 6 O at 2.40–2.51 Å
Na ×1 at 0.6667 0.3333 0.1749; neighbours 6 O at 2.31–2.62 Å
Na ×1 at 0.6667 0.3333 0.6608; neighbours 6 O at 2.37–2.52 Å
Hf ×1 at 0.3333 0.6667 0.3551; neighbours 6 O at 2.04 Å
Hf ×1 at 0.3333 0.6667 0.8501; neighbours 6 O at 1.98–2.15 Å
Hf ×1 at 0.6667 0.3333 0.0231; neighbours 6 O at 2.04–2.06 Å
Zn ×1 at 0.3333 0.6667 0.6421; neighbours 6 O at 2.04–2.07 Å
Zn ×1 at 0.3333 0.6667 0.1530; neighbours 6 O at 2.01–2.15 Å
Zn ×1 at 0.0000 0.0000 0.6782; neighbours 6 O at 1.98–2.25 Å
Zn ×1 at 0.0000 0.0000 0.1906; neighbours 6 O at 2.07 Å
Zn ×1 at 0.0000 0.0000 0.9833; neighbours 6 O at 2.00–2.13 Å
Zn ×1 at 0.0000 0.0000 0.4889; neighbours 6 O at 2.00–2.17 Å
Zn ×1 at 0.6667 0.3333 0.5210; neighbours 6 O at 2.07 Å
Zn ×1 at 0.6667 0.3333 0.3185; neighbours 6 O at 1.99–2.16 Å
Zn ×1 at 0.6667 0.3333 0.8073; neighbours 6 O at 2.03–2.09 Å
S ×3 at 0.6332 0.6654 0.2478; neighbours 4 O at 1.45–1.49 Å
S ×3 at 0.6336 0.9652 0.7477; neighbours 4 O at 1.43–1.54 Å
S ×3 at 0.3000 0.0014 0.5842; neighbours 4 O at 1.46 Å
S ×3 at 0.2876 0.2954 0.0837; neighbours 4 O at 1.44–1.52 Å
S ×3 at 0.9596 0.3282 0.9146; neighbours 4 O at 1.44–1.49 Å
S ×3 at 0.9556 0.6301 0.4166; neighbours 4 O at 1.44–1.52 Å
O ×3 at 0.5228 0.6573 0.3012; neighbours 1 S at 1.49 Å, 1 Hf at 2.05 Å
O ×3 at 0.5390 0.8622 0.8060; neighbours 1 S at 1.54 Å, 1 Hf at 1.98 Å
O ×3 at 0.1400 0.6724 0.6968; neighbours 1 S at 1.43 Å, 1 Zn at 2.07 Å
O ×3 at 0.1126 0.4673 0.1921; neighbours 1 S at 1.46 Å, 1 Zn at 2.01 Å
O ×3 at 0.2058 0.9944 0.6406; neighbours 1 S at 1.47 Å, 1 Zn at 1.98 Å
O ×3 at 0.2091 0.1879 0.1372; neighbours 1 S at 1.44 Å, 1 Zn at 2.08 Å
O ×3 at 0.7922 0.9931 0.0270; neighbours 1 S at 1.46 Å, 1 Zn at 2.00 Å
O ×3 at 0.7784 0.8130 0.5305; neighbours 1 S at 1.46 Å, 1 Zn at 2.00 Å
O ×3 at 0.8668 0.3391 0.9703; neighbours 1 S at 1.49 Å, 1 Hf at 2.06 Å
O ×3 at 0.8828 0.5158 0.4691; neighbours 1 S at 1.44 Å, 1 Zn at 2.07 Å
O ×3 at 0.4566 0.3266 0.3596; neighbours 1 S at 1.46 Å, 1 Zn at 1.99 Å
O ×3 at 0.4626 0.1367 0.8609; neighbours 1 S at 1.44 Å, 1 Zn at 2.09 Å
O ×3 at 0.3257 0.4761 0.4122; neighbours 1 S at 1.52 Å, 1 Hf at 2.04 Å, 1 Na at 2.63 Å
O ×3 at 0.3545 0.8602 0.9166; neighbours 1 S at 1.49 Å, 1 Hf at 2.15 Å, 1 Na at 2.54 Å
O ×3 at 0.3547 0.8640 0.5857; neighbours 1 S at 1.47 Å, 1 Zn at 2.04 Å, 1 Na at 2.37 Å
O ×3 at 0.3010 0.4707 0.0860; neighbours 1 S at 1.45 Å, 1 Zn at 2.15 Å, 1 Na at 2.34 Å
O ×3 at 0.0076 0.8214 0.7514; neighbours 1 S at 1.45 Å, 1 Zn at 2.25 Å, 1 Na at 2.33 Å
O ×3 at 0.0426 0.2023 0.2507; neighbours 1 S at 1.46 Å, 1 Zn at 2.07 Å, 1 Na at 2.51 Å
O ×3 at 0.9811 0.1718 0.9176; neighbours 1 S at 1.45 Å, 1 Zn at 2.13 Å, 1 Na at 2.49 Å
O ×3 at 0.9578 0.7998 0.4212; neighbours 1 S at 1.45 Å, 1 Zn at 2.17 Å, 1 Na at 2.40 Å
O ×3 at 0.6717 0.1504 0.0807; neighbours 1 S at 1.52 Å, 1 Hf at 2.04 Å, 1 Na at 2.62 Å
O ×3 at 0.7193 0.5388 0.5811; neighbours 1 S at 1.47 Å, 1 Zn at 2.07 Å, 1 Na at 2.37 Å
O ×3 at 0.6717 0.5192 0.2516; neighbours 1 S at 1.45 Å, 1 Zn at 2.16 Å, 1 Na at 2.31 Å
O ×3 at 0.6331 0.1347 0.7496; neighbours 1 S at 1.46 Å, 1 Zn at 2.03 Å, 1 Na at 2.52 Å
Volume 469.9 Å³ per formula unit, formation energy −6687 kJ/mol

### Mg2Ru5B4
Space group Pbam (No. 55), 22 atoms in the conventional cell
Cell: a = 8.347 Å, b = 9.978 Å, c = 2.937 Å
Mg ×4 at 0.1482 0.8155 0.5000; neighbours 10 Ru at 2.59–3.19 Å, 4 B at 2.61–2.77 Å, 2 Mg at 2.94 Å
B ×4 at 0.3515 0.6025 0.5000; neighbours 6 Ru at 2.18–2.26 Å, 2 Mg at 2.61–2.72 Å
B ×4 at 0.4601 0.9101 0.5000; neighbours 1 B at 1.91 Å, 6 Ru at 2.15–2.24 Å, 2 Mg at 2.74–2.77 Å
Ru ×4 at 0.8952 0.7376 0.0000; neighbours 4 B at 2.15–2.20 Å, 4 Mg at 2.59–2.69 Å, 6 Ru at 2.76–2.94 Å
Ru ×2 at 0.5000 0.5000 0.0000; neighbours 4 B at 2.18 Å, 4 Mg at 2.66 Å, 6 Ru at 2.76–2.94 Å
Ru ×4 at 0.1564 0.5480 0.0000; neighbours 6 B at 2.24–2.26 Å, 7 Ru at 2.78–2.94 Å, 4 Mg at 3.05–3.19 Å
Volume 122.3 Å³ per formula unit, formation energy −326 kJ/mol

### Rb2CuCl2F2
Space group I4/mmm (No. 139), 14 atoms in the conventional cell
Cell: a = 5.086 Å, c = 12.959 Å
Rb ×4 at 0.5000 0.5000 0.8472; neighbours 5 F at 2.65–3.60 Å, 4 Cl at 3.22 Å
Cu ×2 at 0.0000 0.0000 0.0000; neighbours 2 F at 1.85 Å, 4 Cl at 2.54 Å
Cl ×4 at 0.0000 0.5000 0.5000; neighbours 2 Cu at 2.54 Å, 4 Rb at 3.22 Å
F ×4 at 0.5000 0.5000 0.6429; neighbours 1 Cu at 1.85 Å, 5 Rb at 2.65–3.60 Å
Volume 167.6 Å³ per formula unit, formation energy −1357 kJ/mol

### CaNiSi2O6
Space group C2/c (No. 15), 40 atoms in the conventional cell
Cell: a = 9.710 Å, b = 8.849 Å, c = 5.214 Å, β = 105.75 °
Ca ×4 at 0.5000 0.7992 0.7500; neighbours 8 O at 2.33–2.69 Å
Si ×8 at 0.7132 0.9067 0.2733; neighbours 4 O at 1.59–1.68 Å
Ni ×4 at 0.5000 0.5906 0.2500; neighbours 6 O at 2.05–2.09 Å
O ×8 at 0.6482 0.9807 0.5088; neighbours 2 Si at 1.66–1.68 Å, 2 Ca at 2.58–2.69 Å
O ×8 at 0.6400 0.7485 0.1805; neighbours 1 Si at 1.59 Å, 1 Ni at 2.05 Å, 1 Ca at 2.33 Å
O ×8 at 0.8844 0.0868 0.8577; neighbours 1 Si at 1.60 Å, 2 Ni at 2.05–2.09 Å, 1 Ca at 2.33 Å
Volume 107.8 Å³ per formula unit, formation energy −2832 kJ/mol

### BaMg14CO16
Space group P1 (No. 1), 32 atoms in the conventional cell
Cell: a = 4.101 Å, b = 8.219 Å, c = 11.020 Å, α = 89.21 °, β = 89.60 °, γ = 89.36 °
Ba ×1 at 0.9952 0.9988 0.0477; neighbours 5 O at 2.42–2.87 Å
Mg ×1 at 0.0005 0.0022 0.5279; neighbours 6 O at 1.99–2.42 Å
Mg ×1 at 0.9986 0.4967 0.5176; neighbours 6 O at 2.02–2.10 Å
Mg ×1 at 0.4819 0.2599 0.9105; neighbours 5 O at 2.04–2.33 Å
Mg ×1 at 0.5274 0.7439 0.8960; neighbours 5 O at 1.95–2.14 Å
Mg ×1 at 0.4987 0.2488 0.5227; neighbours 6 O at 2.04–2.24 Å
Mg ×1 at 0.5033 0.7513 0.5175; neighbours 6 O at 2.05–2.19 Å
Mg ×1 at 0.4967 0.9991 0.7302; neighbours 6 O at 2.06–2.35 Å
Mg ×1 at 0.4918 0.4963 0.7050; neighbours 6 O at 2.03–2.53 Å
Mg ×1 at 0.5036 0.0044 0.3336; neighbours 5 O at 2.03–2.07 Å
Mg ×1 at 0.5032 0.5026 0.3236; neighbours 5 O at 2.05–2.12 Å
Mg ×1 at 0.9913 0.2466 0.7335; neighbours 6 O at 2.05–2.39 Å
Mg ×1 at 0.0054 0.7441 0.7072; neighbours 6 O at 2.03–2.38 Å
Mg ×1 at 0.0033 0.2563 0.3295; neighbours 5 O at 2.03–2.09 Å
Mg ×1 at 0.0050 0.7500 0.3293; neighbours 5 O at 2.03–2.09 Å
C ×1 at 0.1121 0.5644 0.9808; neighbours 2 O at 1.31–1.37 Å
O ×1 at 0.9978 0.9926 0.7088; neighbours 5 Mg at 1.99–2.11 Å
O ×1 at 0.9920 0.4976 0.7007; neighbours 5 Mg at 2.02–2.09 Å
O ×1 at 0.0043 0.0035 0.3080; neighbours 5 Mg at 2.07–2.42 Å, 1 Ba at 2.87 Å
O ×1 at 0.0032 0.5035 0.3270; neighbours 5 Mg at 2.03–2.10 Å
O ×1 at 0.4918 0.2504 0.7238; neighbours 6 Mg at 2.03–2.22 Å
O ×1 at 0.5051 0.7446 0.7164; neighbours 6 Mg at 1.98–2.19 Å
O ×1 at 0.5035 0.2516 0.3195; neighbours 5 Mg at 2.04–2.24 Å
O ×1 at 0.5051 0.7557 0.3206; neighbours 5 Mg at 2.05–2.17 Å
O ×1 at 0.4977 0.9773 0.9241; neighbours 3 Mg at 1.95–2.33 Å, 2 Ba at 2.47 Å
O ×1 at 0.3855 0.5130 0.9309; neighbours 1 C at 1.31 Å, 3 Mg at 2.02–2.53 Å
O ×1 at 0.5008 0.0004 0.5174; neighbours 6 Mg at 2.03–2.35 Å
O ×1 at 0.4986 0.4999 0.5162; neighbours 6 Mg at 2.05–2.12 Å
O ×1 at 0.9786 0.2400 0.9197; neighbours 3 Mg at 2.04–2.07 Å, 1 Ba at 2.42 Å
O ×1 at 0.0159 0.7048 0.9218; neighbours 1 C at 1.37 Å, 3 Mg at 2.05–2.38 Å, 1 Ba at 2.80 Å
O ×1 at 0.9989 0.2470 0.5163; neighbours 6 Mg at 2.01–2.39 Å
O ×1 at 0.0031 0.7527 0.5163; neighbours 6 Mg at 2.05–2.10 Å
Volume 371.4 Å³ per formula unit, formation energy −8490 kJ/mol

---

# Crystal structures (±0.07 eV/atom)

### ThAu2Si2
Space group I4/mmm (No. 139), 10 atoms in the conventional cell
Cell: a = 4.264 Å, c = 10.236 Å
Th ×2 at 0.5000 0.5000 0.5000; neighbours 8 Si at 3.23 Å, 8 Au at 3.33 Å, 4 Th at 4.26 Å
Si ×4 at 0.5000 0.5000 0.1128; neighbours 1 Si at 2.31 Å, 4 Au at 2.55 Å, 4 Th at 3.23 Å
Au ×4 at 0.5000 0.0000 0.2500; neighbours 4 Si at 2.55 Å, 4 Au at 3.02 Å, 4 Th at 3.33 Å
Volume 93.1 Å³ per formula unit, formation energy -0.543 eV/atom

---

### Th2AuSi3
Space group Imm2 (No. 44), 12 atoms in the conventional cell
Cell: a = 4.191 Å, b = 4.217 Å, c = 14.117 Å
Th ×2 at 0.5000 0.0000 0.7426; neighbours 8 Si at 3.06–3.26 Å, 4 Au at 3.24 Å, 8 Th at 3.95–4.26 Å
Th ×2 at 0.5000 0.5000 0.5056; neighbours 10 Si at 3.06–3.21 Å, 2 Au at 3.21 Å, 8 Th at 3.95–4.26 Å
Si ×2 at 0.5000 0.5000 0.9190; neighbours 1 Si at 2.34 Å, 2 Au at 2.41 Å, 6 Th at 3.21–3.26 Å
Si ×2 at 0.0000 0.5000 0.6640; neighbours 2 Si at 2.39 Å, 1 Au at 2.41 Å, 6 Th at 3.06–3.17 Å
Si ×2 at 0.0000 0.0000 0.5847; neighbours 3 Si at 2.34–2.39 Å, 6 Th at 3.06–3.18 Å
Au ×2 at 0.0000 0.5000 0.8345; neighbours 3 Si at 2.41 Å, 6 Th at 3.21–3.24 Å
Volume 124.7 Å³ per formula unit, formation energy -0.793 eV/atom

---

ThCr2B6
Space group Immm (No. 71), 18 atoms in the conventional cell
Cell: a = 3.134 Å, b = 6.533 Å, c = 8.344 Å
Th ×2 at 0.0000 0.0000 0.0000; neighbours 16 B at 2.82–2.97 Å, 2 Th at 3.13 Å, 8 Cr at 3.29–3.51 Å
Cr ×4 at 0.0000 0.5000 0.1538; neighbours 10 B at 2.12–2.23 Å, 3 Cr at 2.57–3.13 Å, 4 Th at 3.29–3.51 Å
B ×8 at 0.5000 0.7372 0.8037; neighbours 3 B at 1.75–1.81 Å, 3 Cr at 2.12–2.23 Å, 3 Th at 2.84–2.97 Å
B ×4 at 0.5000 0.3584 0.0000; neighbours 3 B at 1.75–1.85 Å, 4 Cr at 2.23 Å, 2 Th at 2.82 Å
Volume 85.4 Å³ per formula unit, formation energy -0.572 eV/atom

ThCrB4
Space group Pbam (No. 55), 24 atoms in the conventional cell
Cell: a = 6.019 Å, b = 11.634 Å, c = 3.630 Å
Th ×4 at 0.1228 0.3491 0.5000; neighbours 14 B at 2.71–2.82 Å, 4 Cr at 3.11–3.12 Å, 5 Th at 3.63–3.81 Å
Cr ×4 at 0.1218 0.0812 0.5000; neighbours 10 B at 2.33–2.38 Å, 1 Cr at 2.39 Å, 4 Th at 3.11–3.12 Å
B ×4 at 0.2765 0.1827 0.0000; neighbours 3 B at 1.81–1.91 Å, 2 Cr at 2.36 Å, 4 Th at 2.79–2.81 Å
B ×4 at 0.3887 0.4549 0.0000; neighbours 3 B at 1.70–1.74 Å, 4 Cr at 2.33 Å, 2 Th at 2.71 Å
B ×4 at 0.1424 0.5329 0.0000; neighbours 3 B at 1.74–1.88 Å, 2 Cr at 2.37 Å, 4 Th at 2.78–2.81 Å
B ×4 at 0.0262 0.8117 0.0000; neighbours 3 B at 1.74–1.91 Å, 2 Cr at 2.38 Å, 4 Th at 2.76–2.82 Å
Volume 63.5 Å³ per formula unit, formation energy -0.624 eV/atom

---

### Th2NiB10
Space group Pbam (No. 55), 26 atoms in the conventional cell
Cell: a = 5.628 Å, b = 11.161 Å, c = 4.166 Å
Th ×4; neighbours 20 B at 2.90–2.99 Å, 2 Ni at 3.10 Å, 6 Th at 3.75–4.60 Å
Ni ×2; neighbours 8 B at 2.11–2.16 Å, 4 Th at 3.10 Å
B ×4; neighbours 4 B at 1.67–1.78 Å, 1 Ni at 2.16 Å, 4 Th at 2.90–2.95 Å
B ×4; neighbours 5 B at 1.66–1.76 Å, 4 Th at 2.92 Å
B ×8; neighbours 4 B at 1.66–1.78 Å, 1 Ni at 2.12 Å, 4 Th at 2.90–2.99 Å
B ×4; neighbours 4 B at 1.66–1.77 Å, 1 Ni at 2.11 Å, 4 Th at 2.90–2.99 Å
Volume 130.9 Å³ per formula unit, formation energy -0.601 eV/atom

### CsSmSiS4
Space group P2_12_12_1 (No. 19), 28 atoms in the conventional cell
Cell: a = 6.394 Å, b = 6.680 Å, c = 17.528 Å
Cs ×4; neighbours 9 S at 3.43–4.21 Å
Sm ×4; neighbours 7 S at 2.82–2.98 Å
Si ×4; neighbours 4 S at 2.09–2.13 Å
S ×4; neighbours 1 Si at 2.09 Å, 1 Sm at 2.82 Å, 4 Cs at 3.50–4.21 Å
S ×4; neighbours 1 Si at 2.13 Å, 2 Sm at 2.84 Å, 2 Cs at 3.61–3.69 Å
S ×4; neighbours 1 Si at 2.12 Å, 2 Sm at 2.82–2.98 Å, 1 Cs at 3.43 Å
S ×4; neighbours 1 Si at 2.12 Å, 2 Sm at 2.87–2.92 Å, 2 Cs at 3.57–3.74 Å
Volume 187.1 Å³ per formula unit, formation energy -1.694 eV/atom

### Sm5Co19
Space group P6_3/mmc (No. 194), 48 atoms in the conventional cell
Cell: a = 5.001 Å, c = 32.051 Å
Sm ×4; neighbours 12 Co at 2.89–3.13 Å, 4 Sm at 3.17–3.52 Å
Sm ×4; neighbours 18 Co at 2.89–3.25 Å, 2 Sm at 3.52–3.83 Å
Sm ×2; neighbours 18 Co at 2.89–3.18 Å, 2 Sm at 3.83 Å
Co ×12; neighbours 7 Co at 2.43–2.55 Å, 5 Sm at 2.89–3.25 Å
Co ×12; neighbours 8 Co at 2.44–2.50 Å, 4 Sm at 3.12–3.18 Å
Co ×4; neighbours 9 Co at 2.43–2.89 Å, 3 Sm at 2.89 Å
Co ×4; neighbours 9 Co at 2.43–2.89 Å, 3 Sm at 2.89 Å
Co ×2; neighbours 9 Co at 2.44–2.89 Å, 3 Sm at 2.89 Å
Co ×2; neighbours 9 Co at 2.44–2.89 Å, 3 Sm at 2.89 Å
Co ×2; neighbours 6 Co at 2.55 Å, 6 Sm at 2.96 Å
Volume 347.1 Å³ per formula unit, formation energy -0.102 eV/atom

### KErS2
Space group R-3m (No. 166), 12 atoms in the conventional cell
Cell: a = 3.999 Å, c = 21.677 Å
K ×3; neighbours 6 S at 3.16 Å
Er ×3; neighbours 6 S at 2.73 Å
S ×6; neighbours 3 Er at 2.73 Å, 3 K at 3.16 Å
Volume 100.0 Å³ per formula unit, formation energy -2.186 eV/atom